## Mixtures of solids and their lowest-energy products at 0 K (calculated, machine-learned potential)

K2Te + Ca → 2 K + CaTe   -22 ± 15 kJ/mol
HgTe + Dy2Te3: no products of lower energy found
RhBr3 + SmBr3: no products of lower energy found
Hg2Cl2 + Be → 2 Hg + BeCl2   -238 ± 10 kJ/mol
2 BiCl3 + 3 Sn → 2 Bi + 3 SnCl2   -225 ± 20 kJ/mol
PuF4 + GeF4: no products of lower energy found
BeTe + Al2Te3: no products of lower energy found
Pr2O3 + Hg: no products of lower energy found